# Crystal structures (calculated, ±0.7 kcal/mol per atom)

### Na4MgTi2Ge2O10
Space group Pm (No. 6), 19 atoms in the conventional cell
Cell: a = 5.609 Å, b = 6.783 Å, c = 6.696 Å, β = 91.98 °
Na ×2 at 0.9729 0.7332 0.0284; neighbours 4 O at 2.21–2.38 Å
Na ×2 at 0.0810 0.3236 0.5044; neighbours 5 O at 2.23–2.35 Å
Mg ×1 at 0.8200 0.0000 0.6026; neighbours 4 O at 1.92–2.12 Å
Ti ×1 at 0.6475 0.5000 0.7198; neighbours 5 O at 1.74–2.07 Å
Ti ×1 at 0.3659 0.0000 0.2684; neighbours 5 O at 1.71–2.03 Å
Ge ×1 at 0.3879 0.0000 0.7660; neighbours 2 O at 1.77–1.96 Å
Ge ×1 at 0.5114 0.5000 0.2334; neighbours 4 O at 1.73–1.79 Å
O ×1 at 0.7307 0.5000 0.4217; neighbours 1 Ge at 1.73 Å, 1 Ti at 2.07 Å, 2 Na at 2.35 Å
O ×1 at 0.6790 0.5000 0.0214; neighbours 1 Ge at 1.73 Å, 1 Ti at 2.02 Å, 2 Na at 2.28 Å
O ×2 at 0.8036 0.2549 0.7251; neighbours 1 Ti at 1.88 Å, 1 Mg at 1.92 Å, 2 Na at 2.21–2.23 Å
O ×2 at 0.3173 0.7088 0.2442; neighbours 1 Ge at 1.79 Å, 1 Ti at 2.00 Å, 2 Na at 2.24–2.38 Å
O ×1 at 0.2212 0.0000 0.9856; neighbours 1 Ge at 1.77 Å, 1 Ti at 2.03 Å, 2 Na at 2.31 Å
O ×1 at 0.1830 0.0000 0.5234; neighbours 1 Ge at 1.96 Å, 1 Ti at 2.02 Å, 1 Mg at 2.12 Å, 2 Na at 2.27 Å
O ×1 at 0.6661 0.0000 0.3209; neighbours 1 Ti at 1.71 Å, 1 Mg at 2.05 Å
O ×1 at 0.3375 0.5000 0.6925; neighbours 1 Ti at 1.74 Å, 2 Na at 2.23 Å
Volume 254.6 Å³ per formula unit, formation energy -1012 kcal/mol

---

### Na4MgTi2Ge2O10
Space group P4mm (No. 99), 19 atoms in the conventional cell
Cell: a = 6.537 Å, c = 5.775 Å
Na ×4 at 0.2310 0.2310 0.9844; neighbours 6 O at 2.43–2.59 Å
Mg ×1 at 0.5000 0.5000 0.1716; neighbours 5 O at 1.76–1.99 Å
Ti ×1 at 0.0000 0.0000 0.5396; neighbours 5 O at 1.73–1.99 Å
Ti ×1 at 0.5000 0.5000 0.5563; neighbours 5 O at 1.79–2.37 Å
Ge ×2 at 0.5000 0.0000 0.4747; neighbours 4 O at 1.74–1.77 Å
O ×4 at 0.0000 0.7152 0.6606; neighbours 1 Ge at 1.77 Å, 1 Ti at 1.99 Å, 2 Na at 2.43 Å
O ×4 at 0.2167 0.5000 0.2993; neighbours 1 Ge at 1.74 Å, 1 Mg at 1.99 Å, 1 Ti at 2.37 Å, 2 Na at 2.53 Å
O ×1 at 0.5000 0.5000 0.8666; neighbours 1 Mg at 1.76 Å, 1 Ti at 1.79 Å, 4 Na at 2.58 Å
O ×1 at 0.0000 0.0000 0.2393; neighbours 1 Ti at 1.73 Å, 4 Na at 2.59 Å
Volume 246.8 Å³ per formula unit, formation energy -946 kcal/mol

---

### Na4MgGe2Se6
Space group C2 (No. 5), 26 atoms in the conventional cell
Cell: a = 7.677 Å, b = 11.883 Å, c = 7.042 Å, β = 106.75 °
Na ×2 at 0.0000 0.5190 0.0000; neighbours 6 Se at 2.98–3.06 Å
Na ×2 at 0.0000 0.6724 0.5000; neighbours 6 Se at 3.01–3.11 Å
Na ×2 at 0.0000 0.9802 0.5000; neighbours 6 Se at 2.94–3.12 Å
Na ×2 at 0.0000 0.3476 0.5000; neighbours 6 Se at 2.92–3.00 Å
Mg ×2 at 0.0000 0.1566 0.0000; neighbours 6 Se at 2.75–2.81 Å
Ge ×4 at 0.1627 0.8336 0.0563; neighbours 3 Se at 2.34–2.36 Å, 1 Ge at 2.39 Å
Se ×4 at 0.7327 0.5036 0.2363; neighbours 1 Ge at 2.36 Å, 1 Mg at 2.75 Å, 4 Na at 2.94–3.08 Å
Se ×4 at 0.7717 0.3229 0.7785; neighbours 1 Ge at 2.34 Å, 1 Mg at 2.80 Å, 4 Na at 3.00–3.06 Å
Se ×4 at 0.2746 0.6752 0.2502; neighbours 1 Ge at 2.34 Å, 1 Mg at 2.81 Å, 4 Na at 2.92–3.12 Å
Volume 307.6 Å³ per formula unit, formation energy -319 kcal/mol